Crystal structures (computed, from a machine-learned potential, ±0.05 eV per atom)

### ZrAg2In
Space group P4/mmm (No. 123), 4 atoms in the conventional cell
Cell: a = 4.263 Å, c = 4.271 Å
Zr ×1 at 0.5000 0.5000 0.0000; neighbours 4 In at 3.01 Å, 8 Ag at 3.02 Å, 6 Zr at 4.26 Å
In ×1 at 0.0000 0.0000 0.0000; neighbours 4 Zr at 3.01 Å, 8 Ag at 3.02 Å
Ag ×2 at 0.0000 0.5000 0.5000; neighbours 4 Ag at 3.01 Å, 4 Zr at 3.02 Å, 4 In at 3.02 Å
Volume 77.6 Å³ per formula unit, formation energy -0.37 eV per formula unit
Same arrangement of atoms: YAu2Sb

### Zr5AgIn3
Space group P6_3/mcm (No. 193), 18 atoms in the conventional cell
Cell: a = 8.684 Å, c = 5.920 Å
Zr ×6 at 0.7027 0.0000 0.2500; neighbours 5 In at 2.92–3.02 Å, 2 Ag at 2.98 Å, 8 Zr at 3.40–3.93 Å
Zr ×4 at 0.3333 0.6667 0.5000; neighbours 8 Zr at 2.96–3.40 Å, 6 In at 3.14 Å
In ×6 at 0.3649 0.0000 0.2500; neighbours 9 Zr at 2.92–3.14 Å, 2 Ag at 3.50 Å
Ag ×2 at 0.0000 0.0000 0.5000; neighbours 2 Ag at 2.96 Å, 6 Zr at 2.98 Å, 6 In at 3.50 Å
Volume 193.3 Å³ per formula unit, formation energy -2.87 eV per formula unit

### Zr2AgIn
Space group P4/mmm (No. 123), 4 atoms in the conventional cell
Cell: a = 4.340 Å, c = 4.318 Å
Zr ×2 at 0.0000 0.5000 0.5000; neighbours 4 Ag at 3.06 Å, 4 In at 3.06 Å, 10 Zr at 3.07–4.34 Å
In ×1 at 0.0000 0.0000 0.0000; neighbours 8 Zr at 3.06 Å, 4 Ag at 3.07 Å
Ag ×1 at 0.5000 0.5000 0.0000; neighbours 8 Zr at 3.06 Å, 4 In at 3.07 Å
Volume 81.3 Å³ per formula unit, formation energy -0.94 eV per formula unit

### LiAg3Ir2O6
Space group C2/m (No. 12), 24 atoms in the conventional cell
Cell: a = 5.238 Å, b = 9.078 Å, c = 6.476 Å, β = 105.71 °
Li ×2 at 0.0000 0.5000 0.0000; neighbours 6 O at 2.09 Å
Ag ×4 at 0.0000 0.6701 0.5000; neighbours 2 O at 2.08 Å
Ag ×2 at 0.5000 0.5000 0.5000; neighbours 2 O at 2.08 Å
Ir ×4 at 0.0000 0.8332 0.0000; neighbours 6 O at 2.00 Å
O ×4 at 0.4051 0.5000 0.1670; neighbours 2 Ir at 2.00 Å, 1 Ag at 2.08 Å, 1 Li at 2.10 Å
O ×8 at 0.3821 0.8267 0.1667; neighbours 2 Ir at 2.00 Å, 1 Ag at 2.08 Å, 1 Li at 2.09 Å
Volume 148.2 Å³ per formula unit, formation energy -8.81 eV per formula unit

### Mg2IrAg
Space group Fm-3m (No. 225), 16 atoms in the conventional cell
Cell: a = 6.330 Å
Mg ×8 at 0.2500 0.2500 0.2500; neighbours 4 Ir at 2.74 Å, 4 Ag at 2.74 Å, 6 Mg at 3.16 Å
Ag ×4 at 0.5000 0.0000 0.5000; neighbours 8 Mg at 2.74 Å, 6 Ir at 3.16 Å
Ir ×4 at 0.0000 0.0000 0.5000; neighbours 8 Mg at 2.74 Å, 6 Ag at 3.16 Å
Volume 63.4 Å³ per formula unit, formation energy -0.89 eV per formula unit
Same arrangement of atoms: MoFe2Al, V2FeOs, RbK2Bi, Er2RuCu

### Nd2IrAg
Space group Fm-3m (No. 225), 16 atoms in the conventional cell
Cell: a = 7.140 Å
Nd ×8 at 0.2500 0.2500 0.2500; neighbours 4 Ir at 3.09 Å, 4 Ag at 3.09 Å, 6 Nd at 3.57 Å
Ag ×4 at 0.0000 0.5000 0.0000; neighbours 8 Nd at 3.09 Å, 6 Ir at 3.57 Å
Ir ×4 at 0.5000 0.0000 0.5000; neighbours 8 Nd at 3.09 Å, 6 Ag at 3.57 Å
Volume 91.0 Å³ per formula unit, formation energy -1.86 eV per formula unit
Same arrangement of atoms: Sc2IrAl, MgTiRh2, BeTiNi2, Sc2TcRh